# Relaxed crystal structures (computed, ±0.05 eV per atom)

Li4Co3MnO8
Space group P-1 (No. 2), 16 atoms in the conventional cell
Cell: a = 4.903 Å, b = 4.991 Å, c = 5.723 Å, α = 73.06 °, β = 89.94 °, γ = 80.69 °
Li ×2 at 0.7544 0.4933 0.3797
Li ×2 at 0.2475 0.5019 0.1268
Mn ×1 at 0.5000 0.0000 0.0000
Co ×2 at 0.9997 0.0011 0.7501
Co ×1 at 0.5000 0.0000 0.5000
O ×2 at 0.6375 0.2266 0.1749
O ×2 at 0.1345 0.2174 0.9458
O ×2 at 0.6347 0.2309 0.7094
O ×2 at 0.1080 0.2243 0.4422
Volume 132.1 Å³ per formula unit, formation energy −29.40 eV per formula unit

---

Fe5O2F8
Space group P1 (No. 1), 30 atoms in the conventional cell
Cell: a = 4.694 Å, b = 7.839 Å, c = 9.915 Å, α = 71.40 °, β = 88.85 °, γ = 89.25 °
Fe ×1 at 0.5185 0.7018 0.8978
Fe ×1 at 0.4945 0.8962 0.3063
Fe ×1 at 0.5172 0.0895 0.6941
Fe ×1 at 0.4585 0.2889 0.1075
Fe ×1 at 0.5136 0.5058 0.4861
Fe ×1 at 0.0208 0.3920 0.8066
Fe ×1 at 0.9710 0.8018 0.6148
Fe ×1 at 0.0171 0.1960 0.3867
Fe ×1 at 0.9655 0.6089 0.2069
Fe ×1 at 0.0246 0.0194 0.9995
O ×1 at 0.2099 0.2307 0.9836
O ×1 at 0.3184 0.1279 0.2779
O ×1 at 0.6975 0.8557 0.7235
O ×1 at 0.6773 0.6811 0.3185
F ×1 at 0.1862 0.0289 0.5819
F ×1 at 0.1875 0.4407 0.3749
F ×1 at 0.1980 0.6417 0.7755
F ×1 at 0.2048 0.8518 0.1712
F ×1 at 0.2907 0.9401 0.8806
F ×1 at 0.3193 0.3374 0.6711
F ×1 at 0.2967 0.5397 0.0792
F ×1 at 0.2761 0.7522 0.4824
F ×1 at 0.7109 0.2575 0.5110
F ×1 at 0.7117 0.0581 0.1239
F ×1 at 0.6956 0.4454 0.9305
F ×1 at 0.8161 0.5615 0.6244
F ×1 at 0.7934 0.9495 0.4298
F ×1 at 0.8065 0.1525 0.8278
F ×1 at 0.8154 0.7849 0.0167
F ×1 at 0.7869 0.3620 0.2092
Volume 172.8 Å³ per formula unit, formation energy −34.12 eV per formula unit

---

K2PdH4
Space group I4/mmm (No. 139), 14 atoms in the conventional cell
Cell: a = 5.793 Å, c = 7.525 Å
K ×4 at 0.0000 0.5000 0.7500
H ×8 at 0.2006 0.2006 0.0000
Pd ×2 at 0.0000 0.0000 0.0000
Volume 126.3 Å³ per formula unit, formation energy −2.11 eV per formula unit
Same arrangement of atoms: Na2PtH4, K2PtH4, Na2PdH4

---

LiBrO
Space group P2_1 (No. 4), 6 atoms in the conventional cell
Cell: a = 3.796 Å, b = 3.795 Å, c = 7.320 Å, β = 91.47 °
Li ×2 at 0.7492 0.6319 0.0013
Br ×2 at 0.3475 0.7354 0.3233
O ×2 at 0.2503 0.6315 0.0831
Volume 52.7 Å³ per formula unit, formation energy −3.41 eV per formula unit